Lowest-energy products of mixtures of solids, 0 K (calculated)

3 HgS + 2 Co -> 3 Hg + Co2S3
Formation energies (kJ/mol): HgS -48.6; Co 0.0; Hg 0.0; Co2S3 -249.6.
ΔE = 3×(0.0) + 1×(-249.6) − 3×(-48.6) − 2×(0.0) ≈ -104 ± 30 kJ/mol

CaBr2 + Sm: no products of lower energy found

KF + Cs: no products of lower energy found

Cr2Te3 + CdTe: no products of lower energy found

PrN + Zn3N2: no products of lower energy found

2 TaCl5 + 5 Mg -> 2 Ta + 5 MgCl2
Formation energies (kJ/mol): TaCl5 -872.9; Mg 0.0; Ta 0.0; MgCl2 -643.6.
ΔE = 2×(0.0) + 5×(-643.6) − 2×(-872.9) − 5×(0.0) ≈ -1472 ± 30 kJ/mol


3 HgS + 2 Tm = 3 Hg + Tm2S3
Formation energies (kJ/mol): HgS -48.6; Tm 0.0; Hg 0.0; Tm2S3 -1140.9.
ΔE = 3×(0.0) + 1×(-1140.9) − 3×(-48.6) − 2×(0.0) ≈ -995 ± 30 kJ/mol

MoCl6 + TmCl3: no products of lower energy found

WCl4 + Th = W + ThCl4
Formation energies (kJ/mol): WCl4 -466.8; Th 0.0; W 0.0; ThCl4 -1201.4.
ΔE = 1×(0.0) + 1×(-1201.4) − 1×(-466.8) − 1×(0.0) ≈ -735 ± 11 kJ/mol

CdI2 + Ga: no products of lower energy found


4 HgS + 2 K2S = K2Hg3S4 + K2HgS2   -171 ± 30 kJ/mol
Sc2Se3 + 18 Pd = 2 ScPd3 + 3 Pd4Se   -20 ± 90 kJ/mol
2 In2O3 + Rb2O = Rb2In4O7   -134 ± 20 kJ/mol
ThF4 + Cd: no products of lower energy found
BeO + Sr: no products of lower energy found
SrCl2 + BeCl2: no products of lower energy found
Tm2O3 + OsO2: no products of lower energy found
HBr + PdBr2: no products of lower energy found
3 SnO2 + 4 Ce = 3 Sn + 2 Ce2O3   -1885 ± 20 kJ/mol
Mn3N2 + TmN: no products of lower energy found


3 HgS + 2 Sm → 3 Hg + Sm2S3
Formation energies (eV): HgS -0.503; Sm 0.000; Hg 0.000; Sm2S3 -11.940.
ΔE = 3×(0.000) + 1×(-11.940) − 3×(-0.503) − 2×(0.000) ≈ -10.43 ± 0.3 eV

UF6 + TiF4: no products of lower energy found


Bond lengths by coordination number

bond,neighbours,"average length, median (Å)","average length, middle 80% (Å)",crystals,example
Hg–S,2,2.34,2.31–2.37,12,Hg2Mn2SF6
Hg–S,4,2.56,2.53–2.61,59,CdHgC4N4S4


Lowest-energy products of mixtures of solids, 0 K

HgS + US3: no products of lower energy found
BaS + Co: no products of lower energy found


3 HgS + 2 Pm → 3 Hg + Pm2S3
Formation energies (kJ/mol): HgS -48.6; Pm 0.0; Hg 0.0; Pm2S3 -1138.7.
ΔE = 3×(0.0) + 1×(-1138.7) − 3×(-48.6) − 2×(0.0) ≈ -993 ± 30 kJ/mol

25 HoCl3 + 14 Sc → 5 Ho5Cl11 + 2 Sc7Cl10
Formation energies (kJ/mol): HoCl3 -967.47; Sc 0.00; Ho5Cl11 -3727.84; Sc7Cl10 -3210.09.
ΔE = 5×(-3727.84) + 2×(-3210.09) − 25×(-967.47) − 14×(0.00) ≈ -873 ± 80 kJ/mol

Mn3N2 + Hf3N4 → 3 MnHfN2
Formation energies (kJ/mol): Mn3N2 -170.1; Hf3N4 -1191.0; MnHfN2 -480.6.
ΔE = 3×(-480.6) − 1×(-170.1) − 1×(-1191.0) ≈ -81 ± 40 kJ/mol

RhBr3 + BaBr2: no products of lower energy found


Coordination of Hg by S alone, 196 crystal sites

| neighbours | share |
| --- | --- |
| 2 | 7% |
| 3 | 4% |
| 4 | 80% |
| 5 | 6% |
| 6 | 3% |
| other | 1% |